## Relaxed crystal structures (calculated, from a machine-learned potential, ±0.05 eV/atom)

### Tb3Fe2Si7
Space group Cmmm (No. 65), 24 atoms in the conventional cell
Cell: a = 4.014 Å, b = 24.460 Å, c = 4.053 Å
Tb ×4 at 0.0000 0.1840 0.0000
Tb ×2 at 0.5000 0.0000 0.5000
Fe ×4 at 0.5000 0.1271 0.5000
Si ×4 at 0.0000 0.9116 0.5000
Si ×4 at 0.5000 0.2203 0.5000
Si ×4 at 0.5000 0.9118 0.0000
Si ×2 at 0.0000 0.0000 0.0000
Volume 199.0 Å³ per formula unit, formation energy -0.599 eV/atom

### Tb2Fe3Si5
Space group P4/mnc (No. 128), 40 atoms in the conventional cell
Cell: a = 10.372 Å, c = 5.466 Å
Tb ×8 at 0.7365 0.5700 0.0000
Fe ×8 at 0.3554 0.6231 0.5000
Fe ×4 at 0.5000 0.0000 0.2500
Si ×8 at 0.8200 0.5218 0.5000
Si ×8 at 0.1770 0.6770 0.7500
Si ×4 at 0.5000 0.5000 0.2662
Volume 147.0 Å³ per formula unit, formation energy -0.645 eV/atom

### Tb3FeSi6
Space group Pmm2 (No. 25), 20 atoms in the conventional cell
Cell: a = 4.016 Å, b = 4.028 Å, c = 22.760 Å
Tb ×1 at 0.5000 0.0000 0.9392
Tb ×1 at 0.0000 0.0000 0.5916
Tb ×1 at 0.5000 0.0000 0.2435
Tb ×1 at 0.0000 0.5000 0.7426
Tb ×1 at 0.5000 0.5000 0.3933
Tb ×1 at 0.5000 0.5000 0.0923
Fe ×1 at 0.0000 0.0000 0.8422
Fe ×1 at 0.5000 0.0000 0.4937
Si ×1 at 0.5000 0.0000 0.6931
Si ×1 at 0.0000 0.0000 0.3470
Si ×1 at 0.0000 0.0000 0.0393
Si ×1 at 0.0000 0.5000 0.9863
Si ×1 at 0.5000 0.5000 0.6375
Si ×1 at 0.0000 0.5000 0.2936
Si ×1 at 0.5000 0.0000 0.8002
Si ×1 at 0.0000 0.0000 0.4531
Si ×1 at 0.0000 0.0000 0.1415
Si ×1 at 0.0000 0.5000 0.8798
Si ×1 at 0.5000 0.5000 0.5316
Si ×1 at 0.0000 0.5000 0.1918
Volume 184.1 Å³ per formula unit, formation energy -0.535 eV/atom